Crystal structure (calculated, ±0.7 kcal/mol per atom)

ZnW3P3O13
Space group P2_1 (No. 4), 40 atoms in the conventional cell
Cell: a = 7.685 Å, b = 6.560 Å, c = 10.473 Å, β = 103.14 °
Zn ×2 at 0.5528 0.5991 0.1734; neighbours 3 O at 2.04–2.26 Å, 1 W at 2.61 Å
P ×2 at 0.2949 0.2534 0.0438; neighbours 4 O at 1.51–1.55 Å
P ×2 at 0.8210 0.2632 0.7131; neighbours 4 O at 1.50–1.60 Å
P ×2 at 0.2427 0.7547 0.6546; neighbours 4 O at 1.51–1.57 Å
W ×2 at 0.1073 0.2558 0.3169; neighbours 6 O at 1.91–2.21 Å
W ×2 at 0.7091 0.2414 0.0091; neighbours 5 O at 1.94–2.13 Å, 1 Zn at 2.61 Å
W ×2 at 0.5015 0.5105 0.4981; neighbours 6 O at 2.06–2.17 Å
O ×2 at 0.1777 0.7447 0.7856; neighbours 1 P at 1.57 Å, 2 W at 2.13–2.21 Å
O ×2 at 0.7334 0.5603 0.0429; neighbours 1 P at 1.54 Å, 1 W at 2.12 Å, 1 Zn at 2.17 Å
O ×2 at 0.8077 0.2875 0.8570; neighbours 1 P at 1.54 Å, 1 W at 1.94 Å
O ×2 at 0.3545 0.5731 0.6350; neighbours 1 P at 1.51 Å, 1 W at 2.06 Å
O ×2 at 0.8072 0.7351 0.8489; neighbours 1 P at 1.51 Å, 1 W at 2.00 Å
O ×2 at 0.6618 0.7611 0.5663; neighbours 3 W at 1.91–2.08 Å
O ×2 at 0.4977 0.2745 0.1049; neighbours 1 P at 1.55 Å, 1 W at 2.11 Å, 1 Zn at 2.26 Å
O ×2 at 0.9109 0.0667 0.6945; neighbours 1 P at 1.50 Å, 1 W at 2.05 Å
O ×2 at 0.0616 0.7661 0.5581; neighbours 1 P at 1.52 Å, 1 W at 2.04 Å
O ×2 at 0.6482 0.4558 0.3484; neighbours 1 P at 1.57 Å, 1 Zn at 2.04 Å, 1 W at 2.16 Å
O ×2 at 0.7682 0.9393 0.0417; neighbours 1 P at 1.53 Å, 1 W at 2.04 Å
O ×2 at 0.9132 0.4465 0.6748; neighbours 1 P at 1.50 Å, 1 W at 2.04 Å
O ×2 at 0.3754 0.7597 0.3794; neighbours 1 P at 1.60 Å, 2 W at 2.15–2.17 Å
Volume 257.1 Å³ per formula unit, formation energy -868 kcal/mol